Crystal structure (computed, machine-learned potential, ±0.7 kcal/mol per atom)

### C41F14
Space group C2/c (No. 15), 440 atoms in the conventional cell
Cell: a = 17.996 Å, b = 10.131 Å, c = 27.980 Å, β = 106.94 °
C ×8
C ×8
C ×8
C ×8
C ×8
C ×8
C ×8
C ×8
C ×8
C ×8
C ×8
C ×8
C ×8
C ×8
C ×8
C ×8
C ×8
C ×8
C ×8
C ×8
C ×8
C ×8
C ×8
C ×8
C ×8
C ×8
C ×8
C ×8
C ×8
C ×8
C ×8
C ×8
C ×8
C ×8
C ×8
C ×8
C ×8
C ×8
C ×8
C ×8
C ×8
F ×8
F ×8
F ×8
F ×8
F ×8
F ×8
F ×8
F ×8
F ×8
F ×8
F ×8
F ×8
F ×8
F ×8
Volume 610.0 Å³ per formula unit, formation energy -434 kcal/mol